Crystal structures of Pr3In (computed, machine-learned potential, ±3 kJ/mol)

1) Pm-3m, 118.3 Å³ per formula unit, relative energy 0.0 kJ/mol; a = 4.910 Å
   Pr (0.000, 0.500, 0.500): 14 Pr at 3.47–4.91 Å, 4 In at 3.47 Å
   In (0.000, 0.000, 0.000): 12 Pr at 3.47 Å
2) P6_3/mmc, 118.7 Å³ per formula unit, relative energy 6.7 kJ/mol; a = 6.999 Å, c = 5.594 Å
   Pr (0.175, 0.351, 0.250): 12 Pr at 3.32–4.83 Å, 4 In at 3.39–3.50 Å
   In (0.333, 0.667, 0.750): 12 Pr at 3.39–3.50 Å